## Crystal structures (calculated, ±1.2 kcal/mol per atom)

Fe3H12P4O20
Space group P2_1/c (No. 14), 78 atoms in the conventional cell
Cell: a = 5.102 Å, b = 16.418 Å, c = 9.910 Å, β = 119.41 °
Fe ×2 at 0.0000 0.0000 0.0000; neighbours 6 O at 2.06–2.20 Å
Fe ×4 at 0.8899 0.6990 0.1200; neighbours 6 O at 1.92–2.05 Å
P ×4 at 0.2618 0.8075 0.0052; neighbours 4 O at 1.51–1.59 Å
P ×4 at 0.4651 0.5745 0.1851; neighbours 4 O at 1.51–1.57 Å
H ×4 at 0.9843 0.8843 0.1722; neighbours 1 O at 0.97 Å
H ×4 at 0.8746 0.9536 0.2426; neighbours 1 O at 0.97 Å
H ×4 at 0.4242 0.7065 0.8490; neighbours 1 O at 0.97 Å
H ×4 at 0.6835 0.7040 0.8101; neighbours 1 O at 0.97 Å
H ×4 at 0.4181 0.9169 0.9410; neighbours 1 O at 1.01 Å
H ×4 at 0.3142 0.4649 0.0310; neighbours 1 O at 0.98 Å
O ×4 at 0.0673 0.7998 0.0803; neighbours 1 P at 1.51 Å, 1 Fe at 2.01 Å
O ×4 at 0.1209 0.7701 0.8443; neighbours 1 P at 1.52 Å, 1 Fe at 2.00 Å
O ×4 at 0.2887 0.9034 0.9888; neighbours 1 H at 1.01 Å, 1 P at 1.59 Å, 1 Fe at 2.20 Å
O ×4 at 0.5765 0.7748 0.1088; neighbours 1 P at 1.52 Å, 1 Fe at 1.99 Å
O ×4 at 0.6871 0.5957 0.1292; neighbours 1 P at 1.52 Å, 1 Fe at 2.01 Å
O ×4 at 0.2112 0.6357 0.1260; neighbours 1 P at 1.51 Å, 1 Fe at 1.92 Å
O ×4 at 0.6185 0.5662 0.3612; neighbours 1 P at 1.53 Å, 1 Fe at 2.06 Å
O ×4 at 0.3258 0.4878 0.1247; neighbours 1 H at 0.98 Å, 1 P at 1.57 Å
O ×4 at 0.9908 0.9425 0.1914; neighbours 2 H at 0.97 Å, 1 Fe at 2.14 Å
O ×4 at 0.6267 0.6854 0.8856; neighbours 2 H at 0.97 Å, 1 Fe at 2.05 Å
Volume 361.5 Å³ per formula unit, formation energy -1577 kcal/mol

KBaPS4
Space group Pnma (No. 62), 28 atoms in the conventional cell
Cell: a = 11.759 Å, b = 6.642 Å, c = 9.737 Å
K ×4 at 0.6112 0.2500 0.1651; neighbours 8 S at 3.38–3.73 Å
Ba ×4 at 0.6442 0.2500 0.6150; neighbours 9 S at 3.12–3.43 Å
P ×4 at 0.1776 0.7500 0.1041; neighbours 4 S at 2.03–2.05 Å
S ×8 at 0.2210 0.4976 0.6082; neighbours 1 P at 2.03 Å, 2 Ba at 3.17–3.28 Å, 2 K at 3.38–3.40 Å
S ×4 at 0.9184 0.2500 0.0714; neighbours 1 P at 2.05 Å, 3 Ba at 3.22–3.43 Å, 2 K at 3.42–3.73 Å
S ×4 at 0.4172 0.2500 0.7799; neighbours 1 P at 2.04 Å, 2 Ba at 3.12–3.37 Å, 2 K at 3.38 Å
Volume 190.1 Å³ per formula unit, formation energy -227 kcal/mol